Crystal structures (computed, from a machine-learned potential, ±5 kJ/mol per atom)

### CdCoO3
Space group C2/c (No. 15), 40 atoms in the conventional cell
Cell: a = 9.859 Å, b = 8.953 Å, c = 5.002 Å, β = 94.58 °
Cd ×8 at 0.7078 0.1042 0.2907; neighbours 5 O at 2.14–2.38 Å
Co ×4 at 0.5000 0.2528 0.7500; neighbours 6 O at 1.78–1.98 Å
Co ×4 at 0.5000 0.5782 0.7500; neighbours 6 O at 1.84–1.92 Å
O ×8 at 0.9028 0.0775 0.0684; neighbours 3 Co at 1.88–1.98 Å, 1 Cd at 2.31 Å
O ×8 at 0.6254 0.8777 0.3743; neighbours 1 Co at 1.78 Å, 2 Cd at 2.18–2.24 Å
O ×8 at 0.6027 0.2867 0.4556; neighbours 2 Co at 1.84–1.88 Å, 2 Cd at 2.14–2.38 Å
Volume 55.0 Å³ per formula unit, formation energy -510 kJ/mol

---

### K8MgCo2Mo8O30
Space group P1 (No. 1), 49 atoms in the conventional cell
Cell: a = 8.229 Å, b = 10.149 Å, c = 10.198 Å, α = 118.79 °, β = 90.52 °, γ = 91.58 °
K ×1 at 0.1523 0.6278 0.9495; neighbours 10 O at 2.58–3.53 Å
K ×1 at 0.1253 0.2513 0.2856; neighbours 7 O at 2.56–3.28 Å
K ×1 at 0.8403 0.7103 0.5914; neighbours 8 O at 2.58–3.20 Å
K ×1 at 0.0177 0.9663 0.9552; neighbours 6 O at 2.61–3.38 Å
K ×1 at 0.8480 0.4030 0.0988; neighbours 8 O at 2.60–3.45 Å
K ×1 at 0.8729 0.8986 0.3067; neighbours 8 O at 2.70–3.34 Å
K ×1 at 0.1349 0.1029 0.6901; neighbours 8 O at 2.53–3.30 Å
K ×1 at 0.5561 0.0103 0.0127; neighbours 10 O at 2.67–3.40 Å
Mg ×1 at 0.1206 0.5415 0.5987; neighbours 4 O at 1.90–2.04 Å
Co ×1 at 0.4519 0.3515 0.6629; neighbours 6 O at 1.96–2.22 Å
Co ×1 at 0.5251 0.6682 0.3252; neighbours 6 O at 2.00–2.16 Å
Mo ×1 at 0.3592 0.3344 0.0057; neighbours 4 O at 1.74–1.79 Å
Mo ×1 at 0.6388 0.6666 0.9859; neighbours 4 O at 1.73–1.82 Å
Mo ×1 at 0.3972 0.7131 0.6776; neighbours 5 O at 1.74–2.31 Å
Mo ×1 at 0.1613 0.6710 0.3592; neighbours 6 O at 1.76–2.42 Å
Mo ×1 at 0.6333 0.3332 0.3429; neighbours 4 O at 1.73–1.82 Å
Mo ×1 at 0.8322 0.3354 0.6741; neighbours 6 O at 1.73–2.21 Å
Mo ×1 at 0.3648 0.9915 0.3205; neighbours 4 O at 1.73–1.80 Å
Mo ×1 at 0.6224 0.0142 0.6741; neighbours 4 O at 1.74–1.82 Å
O ×1 at 0.6484 0.3475 0.5278; neighbours 2 Mo at 1.82–2.16 Å, 1 Co at 2.12 Å
O ×1 at 0.3447 0.8190 0.3303; neighbours 2 Mo at 1.80–2.22 Å, 1 Co at 2.14 Å
O ×1 at 0.4434 0.2616 0.2611; neighbours 1 Mo at 1.73 Å, 2 K at 2.64–2.78 Å
O ×1 at 0.3227 0.1514 0.4957; neighbours 1 Mo at 1.79 Å, 1 Co at 2.16 Å, 2 K at 2.74–3.22 Å
O ×1 at 0.9195 0.3268 0.8244; neighbours 1 Mo at 1.73 Å, 3 K at 2.60–3.24 Å
O ×1 at 0.3237 0.3640 0.8483; neighbours 1 Mo at 1.79 Å, 1 Co at 2.13 Å, 2 K at 2.77–2.79 Å
O ×1 at 0.5924 0.7314 0.7526; neighbours 1 Mo at 1.74 Å, 2 K at 2.58–2.82 Å
O ×1 at 0.3408 0.5036 0.6326; neighbours 1 Mg at 1.93 Å, 1 Co at 1.96 Å, 1 Mo at 1.99 Å, 1 K at 3.27 Å
O ×1 at 0.0675 0.8327 0.4960; neighbours 1 Mo at 1.77 Å, 3 K at 2.53–2.83 Å
O ×1 at 0.6596 0.6429 0.1476; neighbours 1 Mo at 1.79 Å, 1 Co at 2.04 Å, 2 K at 2.76–2.84 Å
O ×1 at 0.6247 0.1897 0.6671; neighbours 2 Mo at 1.82–2.21 Å, 1 Co at 2.22 Å
O ×1 at 0.3518 0.5069 0.1785; neighbours 2 Mo at 1.79–2.42 Å, 1 Co at 2.10 Å, 1 K at 3.53 Å
O ×1 at 0.5501 0.2571 0.9823; neighbours 1 Mo at 1.74 Å, 2 K at 2.67–2.77 Å
O ×1 at 0.5644 0.0081 0.2756; neighbours 1 Mo at 1.73 Å, 2 K at 2.69–2.87 Å
O ×1 at 0.9364 0.4977 0.6842; neighbours 1 Mo at 1.79 Å, 1 Mg at 1.90 Å, 2 K at 2.87–2.93 Å
O ×1 at 0.0598 0.6285 0.1904; neighbours 1 Mo at 1.76 Å, 3 K at 2.58–2.90 Å
O ×1 at 0.1895 0.7560 0.7521; neighbours 1 Mo at 1.85 Å, 1 Mg at 2.04 Å, 3 K at 2.61–3.20 Å
O ×1 at 0.4506 0.7434 0.9983; neighbours 1 Mo at 1.73 Å, 2 K at 2.63–2.76 Å
O ×1 at 0.0635 0.5309 0.4100; neighbours 1 Mo at 1.90 Å, 1 Mg at 1.93 Å, 3 K at 2.56–3.27 Å
O ×1 at 0.7850 0.2218 0.2241; neighbours 1 Mo at 1.76 Å, 4 K at 2.74–3.38 Å
O ×1 at 0.2027 0.2088 0.9997; neighbours 1 Mo at 1.77 Å, 4 K at 2.70–3.45 Å
O ×1 at 0.3700 0.6708 0.4764; neighbours 2 Mo at 1.89–2.08 Å, 1 Co at 2.00 Å
O ×1 at 0.6582 0.8651 0.4932; neighbours 1 Mo at 1.77 Å, 1 Co at 2.16 Å, 2 K at 2.71–2.74 Å
O ×1 at 0.6475 0.4823 0.8203; neighbours 2 Mo at 1.82–2.19 Å, 1 Co at 2.17 Å
O ×1 at 0.4377 0.9595 0.7270; neighbours 2 Mo at 1.78–2.31 Å, 2 K at 2.86–3.03 Å
O ×1 at 0.6620 0.5130 0.3553; neighbours 1 Mo at 1.78 Å, 1 Co at 2.10 Å, 2 K at 2.66–2.79 Å
O ×1 at 0.2188 0.9789 0.1863; neighbours 1 Mo at 1.77 Å, 5 K at 2.59–3.40 Å
O ×1 at 0.8007 0.7917 0.0051; neighbours 1 Mo at 1.76 Å, 4 K at 2.70–3.29 Å
O ×1 at 0.9199 0.1866 0.5239; neighbours 1 Mo at 1.73 Å, 3 K at 2.70–3.28 Å
O ×1 at 0.7834 0.0126 0.7857; neighbours 1 Mo at 1.74 Å, 4 K at 2.78–3.30 Å
Volume 745.9 Å³ per formula unit, formation energy -9708 kJ/mol

---

### Ta6V3Ni3C2
Space group Imm2 (No. 44), 56 atoms in the conventional cell
Cell: a = 8.113 Å, b = 8.129 Å, c = 11.506 Å
Ta ×2 at 0.5000 0.0000 0.5695; neighbours 2 C at 2.19 Å, 2 Ni at 2.76 Å, 4 V at 2.89–2.96 Å, 8 Ta at 3.02–3.14 Å
Ta ×2 at 0.5000 0.0000 0.1879; neighbours 2 C at 2.14 Å, 4 Ni at 2.77–2.96 Å, 2 V at 2.93 Å, 8 Ta at 3.05 Å
Ta ×8 at 0.1911 0.3101 0.8741; neighbours 2 C at 2.16 Å, 3 Ni at 2.76–2.96 Å, 3 V at 2.92–2.96 Å, 8 Ta at 3.02–3.14 Å
Ta ×2 at 0.0000 0.0000 0.9375; neighbours 2 C at 2.15 Å, 4 Ni at 2.79–2.99 Å, 2 V at 2.91 Å, 8 Ta at 3.05 Å
Ta ×2 at 0.0000 0.0000 0.3149; neighbours 2 C at 2.17 Å, 4 V at 2.76–2.98 Å, 2 Ni at 2.94 Å, 8 Ta at 3.02–3.08 Å
Ta ×8 at 0.8118 0.1889 0.1243; neighbours 2 C at 2.16 Å, 3 V at 2.75–2.97 Å, 3 Ni at 2.78–2.96 Å, 8 Ta at 3.02–3.08 Å
V ×4 at 0.5000 0.7495 0.0049; neighbours 5 Ni at 2.40–2.47 Å, 1 V at 2.54 Å, 6 Ta at 2.92–2.98 Å
V ×4 at 0.7597 0.0000 0.7501; neighbours 4 Ni at 2.41–2.51 Å, 2 V at 2.53 Å, 6 Ta at 2.91–2.97 Å
V ×4 at 0.5000 0.1622 0.7932; neighbours 4 V at 2.53–2.64 Å, 2 Ni at 2.62 Å, 6 Ta at 2.75–2.93 Å
Ni ×4 at 0.3435 0.0000 0.9557; neighbours 5 V at 2.47–2.62 Å, 1 Ni at 2.54 Å, 6 Ta at 2.78–2.96 Å
Ni ×4 at 0.0000 0.8396 0.7033; neighbours 3 V at 2.40 Å, 3 Ni at 2.60 Å, 6 Ta at 2.77–2.99 Å
Ni ×4 at 0.1613 0.0000 0.5440; neighbours 3 V at 2.46 Å, 3 Ni at 2.60 Å, 6 Ta at 2.76–2.96 Å
C ×4 at 0.0000 0.2506 0.9982; neighbours 6 Ta at 2.15–2.19 Å
C ×4 at 0.7495 0.0000 0.2490; neighbours 6 Ta at 2.14–2.17 Å
Volume 189.7 Å³ per formula unit, formation energy -603 kJ/mol

---

### CdH6PNO5
Space group Pnma (No. 62), 56 atoms in the conventional cell
Cell: a = 17.856 Å, b = 5.781 Å, c = 4.927 Å
Cd ×4 at 0.7360 0.7500 0.8636; neighbours 6 O at 2.21–2.37 Å
P ×4 at 0.8539 0.7500 0.2891; neighbours 4 O at 1.51–1.56 Å
H ×4 at 0.4784 0.7500 0.5773; neighbours 1 N at 1.04 Å
H ×4 at 0.4809 0.7500 0.9265; neighbours 1 N at 1.04 Å
H ×8 at 0.6485 0.8835 0.3161; neighbours 1 O at 0.97 Å
H ×8 at 0.5448 0.8962 0.7466; neighbours 1 N at 1.02 Å
N ×4 at 0.5124 0.7500 0.7488; neighbours 4 H at 1.02–1.04 Å
O ×4 at 0.8352 0.7500 0.5889; neighbours 1 P at 1.51 Å, 1 Cd at 2.23 Å
O ×8 at 0.8191 0.9634 0.1423; neighbours 1 P at 1.56 Å, 2 Cd at 2.21–2.37 Å
O ×4 at 0.9390 0.7500 0.2486; neighbours 1 P at 1.53 Å
O ×4 at 0.6423 0.7500 0.1972; neighbours 2 H at 0.97 Å, 1 Cd at 2.35 Å
Volume 127.1 Å³ per formula unit, formation energy -1851 kJ/mol

---

Crystal structures (±0.05 eV/atom)

TbNi4Ga
Space group P6/mmm (No. 191), 18 atoms in the conventional cell
Cell: a = 8.560 Å, c = 4.005 Å
Tb ×1 at 0.0000 0.0000 0.0000
Tb ×2 at 0.3333 0.6667 0.5000
Ga ×3 at 0.5000 0.0000 0.0000
Ni ×6 at 0.1811 0.3623 0.0000
Ni ×6 at 0.3057 0.0000 0.5000
Volume 84.7 Å³ per formula unit, formation energy -0.457 eV/atom
Same arrangement of atoms: DyNi4Sn

Pb2Al3Si3O13
Space group Pnma (No. 62), 84 atoms in the conventional cell
Cell: a = 15.937 Å, b = 5.809 Å, c = 10.626 Å
Al ×4 at 0.3855 0.2500 0.3400
Al ×8 at 0.2426 0.4922 0.1900
Si ×4 at 0.9038 0.7500 0.4094
Si ×4 at 0.0782 0.2500 0.2881
Si ×4 at 0.3329 0.7500 0.4311
Pb ×4 at 0.1258 0.7500 0.4473
Pb ×4 at 0.0315 0.7500 0.1357
O ×8 at 0.8471 0.9739 0.3834
O ×8 at 0.3924 0.9763 0.4183
O ×8 at 0.1317 0.4784 0.2487
O ×4 at 0.2815 0.2500 0.2839
O ×4 at 0.2649 0.7500 0.3143
O ×4 at 0.2829 0.7500 0.5650
O ×4 at 0.9898 0.7500 0.3322
O ×4 at 0.9882 0.2500 0.2219
O ×4 at 0.0662 0.2500 0.4416
O ×4 at 0.2098 0.7500 0.0914
Volume 245.9 Å³ per formula unit, formation energy -2.777 eV/atom